Crystal structures (calculated, ±0.7 kcal/mol per atom)

CaNi2P2O8
Space group C2/c (No. 15), 104 atoms in the conventional cell
Cell: a = 16.578 Å, b = 4.927 Å, c = 16.778 Å, β = 118.07 °
Ca ×8 at 0.6567 0.8358 0.6444
Ni ×8 at 0.9048 0.2968 0.5398
Ni ×4 at 0.7500 0.7500 0.5000
Ni ×4 at 0.0000 0.6309 0.2500
P ×8 at 0.7832 0.2774 0.6309
P ×8 at 0.9858 0.7931 0.8892
O ×8 at 0.2536 0.4343 0.3966
O ×8 at 0.5724 0.2188 0.5648
O ×8 at 0.0871 0.7176 0.9519
O ×8 at 0.2758 0.9125 0.4498
O ×8 at 0.9461 0.6261 0.8025
O ×8 at 0.9780 0.8973 0.3722
O ×8 at 0.1180 0.7372 0.3543
O ×8 at 0.2748 0.3215 0.2116
Volume 151.1 Å³ per formula unit, formation energy -728 kcal/mol

---

CaNi2P2O9
Space group Pnma (No. 62), 56 atoms in the conventional cell
Cell: a = 13.606 Å, b = 6.392 Å, c = 7.155 Å
Ca ×4 at 0.7867 0.2500 0.3803
Ni ×4 at 0.8812 0.2500 0.8446
Ni ×4 at 0.0000 0.0000 0.5000
P ×4 at 0.9381 0.7500 0.8659
P ×4 at 0.6960 0.2500 0.9037
O ×8 at 0.3671 0.5559 0.0838
O ×4 at 0.5050 0.7500 0.8086
O ×4 at 0.9441 0.2500 0.6183
O ×4 at 0.7573 0.2500 0.7199
O ×8 at 0.3670 0.9375 0.6445
O ×4 at 0.2810 0.2500 0.4521
O ×4 at 0.5044 0.2500 0.5461
Volume 155.6 Å³ per formula unit, formation energy -701 kcal/mol

---

CaNiP2O7
Space group P2_1/c (No. 14), 44 atoms in the conventional cell
Cell: a = 7.209 Å, b = 8.611 Å, c = 8.945 Å, β = 116.53 °
Ca ×4 at 0.7342 0.9517 0.8948
Ni ×4 at 0.2290 0.0692 0.6181
P ×4 at 0.0419 0.7276 0.2341
P ×4 at 0.5269 0.2523 0.9645
O ×4 at 0.7450 0.1905 0.1054
O ×4 at 0.0547 0.6253 0.6479
O ×4 at 0.5611 0.3935 0.8806
O ×4 at 0.9875 0.0835 0.3743
O ×4 at 0.4599 0.1061 0.8571
O ×4 at 0.3905 0.2225 0.5503
O ×4 at 0.8870 0.7622 0.8049
Volume 124.2 Å³ per formula unit, formation energy -664 kcal/mol

---

CaNiTiP2O9
Space group Pnma (No. 62), 56 atoms in the conventional cell
Cell: a = 14.165 Å, b = 6.404 Å, c = 7.290 Å
Ca ×4 at 0.2821 0.2500 0.3839
Ti ×4 at 0.3808 0.2500 0.8459
Ni ×4 at 0.5000 0.0000 0.5000
P ×4 at 0.4346 0.7500 0.8562
P ×4 at 0.1884 0.2500 0.8885
O ×8 at 0.8707 0.5517 0.1128
O ×4 at 0.9801 0.7500 0.8328
O ×4 at 0.4376 0.2500 0.6383
O ×4 at 0.2547 0.2500 0.7168
O ×8 at 0.8685 0.9392 0.6232
O ×4 at 0.7624 0.2500 0.4550
O ×4 at 0.9890 0.2500 0.5009
Volume 165.3 Å³ per formula unit, formation energy -904 kcal/mol

---

CaNi2PrO6
Space group Pmn2_1 (No. 31), 20 atoms in the conventional cell
Cell: a = 7.438 Å, b = 5.362 Å, c = 5.252 Å
Ca ×2 at 0.5000 0.6979 0.4899
Pr ×2 at 0.5000 0.1976 0.0115
Ni ×4 at 0.7499 0.7478 0.0004
O ×2 at 0.0000 0.7353 0.0832
O ×4 at 0.7077 0.4534 0.2026
O ×4 at 0.2912 0.9577 0.2938
O ×2 at 0.0000 0.2290 0.4218
Volume 104.7 Å³ per formula unit, formation energy -499 kcal/mol

---

Ca2NiSbO6
Space group P2_1/m (No. 11), 20 atoms in the conventional cell
Cell: a = 5.432 Å, b = 7.556 Å, c = 5.514 Å, β = 92.44 °
Ca ×2 at 0.5170 0.2500 0.0591
Ca ×2 at 0.9936 0.2500 0.5410
Ni ×2 at 0.5000 0.5000 0.5000
Sb ×2 at 0.0000 0.5000 0.0000
O ×4 at 0.2988 0.5475 0.2066
O ×4 at 0.1917 0.9527 0.7176
O ×2 at 0.9023 0.7500 0.0317
O ×2 at 0.4118 0.2500 0.4661
Volume 113.1 Å³ per formula unit, formation energy -513 kcal/mol

---

Ca3Ni2Si3O12
Space group I4_1/a (No. 88), 160 atoms in the conventional cell, origin choice 2
Cell: a = 11.876 Å, c = 11.922 Å
Ca ×16 at 0.8749 0.9983 0.2501
Ca ×8 at 0.0000 0.7500 0.1228
Si ×4 at 0.5000 0.7500 0.1250
Si ×16 at 0.3748 0.5031 0.2578
Si ×4 at 0.0000 0.7500 0.8750
Ni ×8 at 0.0000 0.5000 0.5000
Ni ×8 at 0.7500 0.2500 0.2500
O ×16 at 0.0989 0.2951 0.2102
O ×16 at 0.3008 0.7866 0.8960
O ×16 at 0.2138 0.5886 0.8055
O ×16 at 0.0477 0.3463 0.5376
O ×16 at 0.7964 0.7092 0.0877
O ×16 at 0.2908 0.6032 0.2071
Volume 210.2 Å³ per formula unit, formation energy -1271 kcal/mol

---

CaNi2Si4O12
Space group C2 (No. 5), 38 atoms in the conventional cell
Cell: a = 9.418 Å, b = 8.595 Å, c = 5.223 Å, β = 107.64 °
Ca ×2 at 0.5000 0.8026 0.5000
Si ×4 at 0.7029 0.0934 0.5116
Si ×4 at 0.7094 0.9078 0.0290
Ni ×2 at 0.5000 0.4078 0.5000
Ni ×2 at 0.5000 0.5855 0.0000
O ×4 at 0.6523 0.0098 0.7484
O ×4 at 0.3621 0.9806 0.7486
O ×4 at 0.6439 0.2687 0.4515
O ×4 at 0.3605 0.7416 0.0632
O ×4 at 0.8910 0.9190 0.1353
O ×4 at 0.8857 0.0797 0.5942
Volume 201.5 Å³ per formula unit, formation energy -1123 kcal/mol